Crystal structures (calculated, machine-learned potential, ±0.07 eV per atom)

RbNiCrF6
Space group Imma (No. 74), 36 atoms in the conventional cell
Cell: a = 7.141 Å, b = 7.218 Å, c = 10.187 Å
Rb ×4 at 0.5000 0.7500 0.1118; neighbours 12 F at 2.89–3.61 Å
Cr ×4 at 0.5000 0.0000 0.5000; neighbours 6 F at 1.89–1.91 Å
Ni ×4 at 0.7500 0.2500 0.2500; neighbours 6 F at 1.96–2.00 Å
F ×4 at 0.0000 0.7500 0.0620; neighbours 2 Cr at 1.91 Å, 3 Rb at 3.32–3.61 Å
F ×4 at 0.5000 0.2500 0.1716; neighbours 2 Ni at 1.96 Å, 1 Rb at 2.89 Å
F ×16 at 0.8089 0.9539 0.8765; neighbours 1 Cr at 1.89 Å, 1 Ni at 2.00 Å, 2 Rb at 3.07–3.58 Å
Volume 131.3 Å³ per formula unit, formation energy -25.30 eV per formula unit

---

Ba3In2O5F2
Space group I4/mmm (No. 139), 24 atoms in the conventional cell
Cell: a = 4.167 Å, c = 22.618 Å
Ba ×2 at 0.0000 0.0000 0.5000; neighbours 12 O at 2.95–3.14 Å
Ba ×4 at 0.0000 0.0000 0.6766; neighbours 4 O at 2.65 Å, 5 F at 2.68–3.01 Å
In ×4 at 0.0000 0.0000 0.9085; neighbours 5 O at 2.07–2.10 Å, 1 F at 2.56 Å
O ×8 at 0.5000 0.0000 0.6038; neighbours 2 In at 2.10 Å, 4 Ba at 2.65–3.14 Å
O ×2 at 0.0000 0.0000 0.0000; neighbours 2 In at 2.07 Å, 4 Ba at 2.95 Å
F ×4 at 0.5000 0.5000 0.7048; neighbours 1 In at 2.56 Å, 5 Ba at 2.68–3.01 Å
Volume 196.3 Å³ per formula unit, formation energy -34.21 eV per formula unit

---

RuSi2
Space group Cmce (No. 64), 48 atoms in the conventional cell
Cell: a = 10.089 Å, b = 8.050 Å, c = 8.150 Å
Si ×16 at 0.3720 0.2223 0.5570; neighbours 4 Ru at 2.44–2.51 Å, 3 Si at 2.55–2.59 Å
Si ×16 at 0.1268 0.5514 0.2758; neighbours 4 Ru at 2.44–2.48 Å, 4 Si at 2.52–2.59 Å
Ru ×8 at 0.2863 0.5000 0.5000; neighbours 8 Si at 2.44–2.47 Å, 2 Ru at 3.02 Å
Ru ×8 at 0.5000 0.3123 0.3186; neighbours 8 Si at 2.44–2.51 Å, 2 Ru at 3.02 Å
Volume 41.4 Å³ per formula unit, formation energy -1.51 eV per formula unit

---

U2Mn3Si5
Space group P4/mnc (No. 128), 40 atoms in the conventional cell
Cell: a = 10.525 Å, c = 5.390 Å
U ×8 at 0.9291 0.7627 0.5000; neighbours 9 Si at 2.80–3.08 Å, 7 Mn at 3.04–3.53 Å, 4 U at 3.69–3.93 Å
Mn ×8 at 0.8760 0.1414 0.0000; neighbours 6 Si at 2.38–2.40 Å, 2 Mn at 2.80 Å, 5 U at 3.04–3.53 Å
Mn ×4 at 0.0000 0.5000 0.7500; neighbours 6 Si at 2.37–2.65 Å, 2 Mn at 2.70 Å, 4 U at 3.16 Å
Si ×8 at 0.8155 0.5216 0.5000; neighbours 4 Mn at 2.37 Å, 2 Si at 2.50 Å, 3 U at 2.80–2.87 Å
Si ×4 at 0.0000 0.0000 0.7476; neighbours 4 Mn at 2.40 Å, 4 U at 2.93 Å
Si ×8 at 0.1779 0.6779 0.7500; neighbours 3 Mn at 2.40–2.65 Å, 2 Si at 2.50 Å, 4 U at 3.03–3.08 Å
Volume 149.3 Å³ per formula unit, formation energy -5.21 eV per formula unit

---

LaBr2
Space group P6_3/mmc (No. 194), 6 atoms in the conventional cell
Cell: a = 4.074 Å, c = 13.722 Å
La ×2 at 0.0000 0.0000 0.7500; neighbours 6 Br at 3.03 Å
Br ×4 at 0.3333 0.6667 0.1106; neighbours 3 La at 3.03 Å
Volume 98.6 Å³ per formula unit, formation energy -5.87 eV per formula unit

---

GdHB2O5
Space group Pc (No. 7), 36 atoms in the conventional cell
Cell: a = 6.057 Å, b = 6.357 Å, c = 11.641 Å, β = 112.55 °
Gd ×2 at 0.6345 0.3930 0.3972; neighbours 7 O at 2.26–2.68 Å
Gd ×2 at 0.2719 0.1535 0.5845; neighbours 8 O at 2.21–2.56 Å
B ×2 at 0.2579 0.3924 0.1180; neighbours 3 O at 1.33–1.44 Å
B ×2 at 0.7448 0.0902 0.8864; neighbours 3 O at 1.33–1.40 Å
B ×2 at 0.7269 0.3314 0.7114; neighbours 3 O at 1.33–1.46 Å
B ×2 at 0.1743 0.0456 0.2966; neighbours 2 O at 1.25–1.27 Å
H ×2 at 0.7387 0.1942 0.0472; neighbours 1 O at 0.97 Å
H ×2 at 0.0520 0.4584 0.9267; neighbours 1 O at 1.00 Å
O ×2 at 0.8528 0.4799 0.7895; neighbours 1 B at 1.33 Å, 1 Gd at 2.29 Å
O ×2 at 0.0597 0.9243 0.2103; neighbours 1 B at 1.25 Å, 1 Gd at 2.34 Å
O ×2 at 0.6180 0.3368 0.5856; neighbours 1 B at 1.36 Å, 2 Gd at 2.26–2.39 Å
O ×2 at 0.3117 0.1555 0.3864; neighbours 1 B at 1.27 Å, 2 Gd at 2.41–2.44 Å
O ×2 at 0.6894 0.2371 0.9614; neighbours 1 H at 0.97 Å, 1 B at 1.40 Å, 1 Gd at 2.45 Å
O ×2 at 0.3107 0.1921 0.1063; neighbours 1 B at 1.33 Å, 1 Gd at 2.21 Å
O ×2 at 0.3421 0.5168 0.2206; neighbours 1 B at 1.36 Å, 2 Gd at 2.28–2.56 Å
O ×2 at 0.6568 0.1436 0.7614; neighbours 2 B at 1.39–1.46 Å, 1 Gd at 2.45 Å
O ×2 at 0.0992 0.4887 0.5135; neighbours 1 H at 1.00 Å, 1 B at 1.44 Å, 2 Gd at 2.38–2.68 Å
O ×2 at 0.8615 0.0890 0.4300; neighbours 1 B at 1.33 Å, 2 Gd at 2.32–2.48 Å
Volume 103.5 Å³ per formula unit, formation energy -24.08 eV per formula unit

---

Na2LiAlF6
Space group P2_1/c (No. 14), 20 atoms in the conventional cell
Cell: a = 5.204 Å, b = 5.318 Å, c = 9.034 Å, β = 125.04 °
Na ×4 at 0.7609 0.9535 0.7502; neighbours 8 F at 2.27–2.59 Å
Li ×2 at 0.0000 0.0000 0.5000; neighbours 6 F at 2.00–2.03 Å
Al ×2 at 0.5000 0.0000 0.0000; neighbours 6 F at 1.80 Å
F ×4 at 0.3444 0.0221 0.7641; neighbours 1 Al at 1.80 Å, 1 Li at 2.00 Å, 2 Na at 2.27–2.35 Å
F ×4 at 0.1820 0.1935 0.9601; neighbours 1 Al at 1.80 Å, 1 Li at 2.02 Å, 3 Na at 2.29–2.58 Å
F ×4 at 0.7329 0.2231 0.5434; neighbours 1 Al at 1.80 Å, 1 Li at 2.03 Å, 3 Na at 2.29–2.59 Å
Volume 102.4 Å³ per formula unit, formation energy -34.79 eV per formula unit

---

U4RhGa12
Space group Im-3m (No. 229), 34 atoms in the conventional cell
Cell: a = 8.536 Å
U ×8 at 0.2500 0.2500 0.2500; neighbours 12 Ga at 3.02–3.04 Å, 2 Rh at 3.70 Å, 6 U at 4.27 Å
Ga ×12 at 0.5000 0.0000 0.7500; neighbours 8 Ga at 2.78–3.02 Å, 4 U at 3.02 Å
Ga ×12 at 0.2088 0.5000 0.5000; neighbours 1 Rh at 2.49 Å, 4 Ga at 2.78 Å, 4 U at 3.04 Å
Rh ×2 at 0.5000 0.5000 0.5000; neighbours 6 Ga at 2.49 Å, 8 U at 3.70 Å
Volume 311.0 Å³ per formula unit, formation energy -8.87 eV per formula unit